## Polymorphs of K2MgSm2Mo4O16 (computed, machine-learned potential, ±4 kcal/mol)

1) C2, 329.0 Å³ per formula unit, relative energy 10.5 kcal/mol; a = 10.804 Å, b = 10.707 Å, c = 7.433 Å, β = 130.1 °
   K: 10 O at 2.56–3.47 Å
   Sm: 8 O at 2.30–2.72 Å
   Mg: 4 O at 1.89–1.99 Å
   Mo: 6 O at 1.78–2.27 Å
   O: 0 to 1 Mg at 1.89–1.99 Å, 1 to 2 Mo at 1.78–2.27 Å, 1 to 2 K at 2.56–3.47 Å, 0 to 2 Sm at 2.30–2.72 Å
2) P1, 336.2 Å³ per formula unit, relative energy 3.6 kcal/mol; a = 7.336 Å, b = 7.663 Å, c = 7.718 Å, α = 114.7 °, β = 93.6 °, γ = 116.4 °
   K: 10 to 11 O at 2.60–3.36 Å
   Sm: 7 to 8 O at 2.21–3.09 Å
   Mg: 5 O at 1.93–2.11 Å
   Mo: 5 to 6 O at 1.74–2.44 Å
   O: 1 to 2 Mo at 1.74–2.44 Å, 0 to 2 K at 2.60–3.36 Å, 0 to 1 Mg at 1.93–2.11 Å, 0 to 2 Sm at 2.21–3.09 Å
3) P1, 355.0 Å³ per formula unit, relative energy 0.0 kcal/mol; a = 7.190 Å, b = 7.521 Å, c = 7.933 Å, α = 64.6 °, β = 66.4 °, γ = 80.1 °
   K: 7 to 10 O at 2.44–3.52 Å
   Sm: 8 O at 2.29–2.97 Å
   Mg: 6 O at 1.98–2.31 Å
   Mo: 5 O at 1.71–2.22 Å
   O: 1 to 2 Mo at 1.71–2.22 Å, 0 to 2 K at 2.44–3.52 Å, 0 to 1 Mg at 1.98–2.31 Å, 0 to 2 Sm at 2.29–2.97 Å